Median bond lengths in relaxed crystals (computed)

bond   neighbours  average length, median (Å)  average length, middle 80% (Å)  crystals  example
Sc–Br  6           2.63                        2.62–2.72                       37        ScBr3
Ti–Br  6           2.67                        2.56–2.70                       11        Al2TiBr8
V–Br   6           2.62                        2.54–2.63                       8         Rb3V2Br9
Cr–Br  6           2.51                        2.49–2.71                       5         CrBr3
Mn–Br  6           2.67                        2.66–2.69                       15        Li2MnBr4
Fe–Br  6           2.62                        2.61–2.62                       10        Li2FeBr4
Co–Br  6           2.58                        2.58–2.71                       6         CoCrBr3
Ni–Br  6           2.54                        2.54–2.55                       4         NiBr2
Cu–Br  6           2.63                        2.59–2.68                       34        Cs2CuPrBr6

---

| bond | neighbours | average length, median (Å) | average length, middle 80% (Å) | crystals | example |
| --- | --- | --- | --- | --- | --- |
| Mn–I | 4 | 2.70 | 2.69–2.95 | 4 | Rb2MnI4 |
| Fe–I | 4 | 2.59 | 2.54–2.64 | 4 | RbFeI4 |
| Co–I | 4 | 2.60 | 2.59–2.61 | 7 | CoH12C2N2I4 |
| Cu–I | 4 | 2.62 | 2.58–2.66 | 34 | Cu16I19 |
| Zn–I | 4 | 2.61 | 2.60–2.62 | 14 | Cs2ZnI4 |

---

- Sc–I: neighbours 6, average length, median 2.85 Å, average length, middle 80% 2.85–2.91 Å, crystals 31, example Cs2RbScI6
- Ti–I: neighbours 6, average length, median 2.88 Å, average length, middle 80% 2.75–2.90 Å, crystals 7, example CsTiI3
- V–I: neighbours 6, average length, median 2.83 Å, average length, middle 80% 2.78–2.84 Å, crystals 5, example VI2
- Cr–I: neighbours 6, average length, median 2.92 Å, average length, middle 80% 2.71–2.94 Å, crystals 9, example Cs3Cr2I9
- Mn–I: neighbours 6, average length, median 2.90 Å, average length, middle 80% 2.87–2.91 Å, crystals 4, example CsMnI3
- Cu–I: neighbours 6, average length, median 2.83 Å, average length, middle 80% 2.80–2.85 Å, crystals 22, example Rb2CuTaI6